Lowest-energy products of mixtures of solids, 0 K (computed, machine-learned potential)

SnI2 + CeI3: no products of lower energy found

PmN + NH3: no products of lower energy found

PrF3 + KF ⟶ KPrF4
Formation energies (kJ/mol): PrF3 −1700; KF −568; KPrF4 −2295.
ΔE = 1×(−2295) − 1×(−1700) − 1×(−568) = −27 ± 4 kJ/mol

9 Cs2O + 4 Cr2O3 ⟶ 2 Cr + 3 Cs6Cr2O7
Formation energies (kJ/mol): Cs2O −339.2; Cr2O3 −1133.5; Cr 0.0; Cs6Cr2O7 −2763.9.
ΔE = 2×(0.0) + 3×(−2763.9) − 9×(−339.2) − 4×(−1133.5) ≈ −705 ± 80 kJ/mol

2 MnF4 + Pd ⟶ 2 MnF3 + PdF2
Formation energies (kJ/mol): MnF4 −1108.7; Pd 0.0; MnF3 −1046.1; PdF2 −360.5.
ΔE = 2×(−1046.1) + 1×(−360.5) − 2×(−1108.7) − 1×(0.0) ≈ −235 ± 20 kJ/mol

3 WBr4 + 4 Nd ⟶ 3 W + 4 NdBr3
Formation energies (kJ/mol): WBr4 −249.8; Nd 0.0; W 0.0; NdBr3 −841.7.
ΔE = 3×(0.0) + 4×(−841.7) − 3×(−249.8) − 4×(0.0) ≈ −2617 ± 40 kJ/mol

ReO2 + 2 WO2 ⟶ Re + 2 WO3
Formation energies (kJ/mol): ReO2 −446.4; WO2 −593.3; Re 0.0; WO3 −850.9.
ΔE = 1×(0.0) + 2×(−850.9) − 1×(−446.4) − 2×(−593.3) ≈ −69 ± 17 kJ/mol

11 MgCl2 + 10 Dy ⟶ 11 Mg + 2 Dy5Cl11
Formation energies (kJ/mol): MgCl2 −643.56; Dy 0.00; Mg 0.00; Dy5Cl11 −3804.86.
ΔE = 11×(0.00) + 2×(−3804.86) − 11×(−643.56) − 10×(0.00) ≈ −531 ± 80 kJ/mol